Relaxed crystal structures (calculated, ±1.2 kcal/mol per atom)

### LuRh2In
Space group Fm-3m (No. 225), 16 atoms in the conventional cell
Cell: a = 6.465 Å
Lu ×4 at 0.0000 0.0000 0.5000; neighbours 8 Rh at 2.80 Å, 6 In at 3.23 Å, 12 Lu at 4.57 Å
In ×4 at 0.0000 0.5000 0.5000; neighbours 8 Rh at 2.80 Å, 6 Lu at 3.23 Å
Rh ×8 at 0.2500 0.7500 0.2500; neighbours 4 Lu at 2.80 Å, 4 In at 2.80 Å, 6 Rh at 3.23 Å
Volume 67.5 Å³ per formula unit, formation energy -82 kcal/mol
Same arrangement of atoms: LiYbPd2, MgGdRh2, DyTaRu2, HoLuRu2

---

### SmLuIn2
Space group Fm-3m (No. 225), 16 atoms in the conventional cell
Cell: a = 7.439 Å
Sm ×4 at 0.5000 0.5000 0.0000; neighbours 8 In at 3.22 Å, 6 Lu at 3.72 Å
Lu ×4 at 0.0000 0.5000 0.0000; neighbours 8 In at 3.22 Å, 6 Sm at 3.72 Å
In ×8 at 0.2500 0.2500 0.2500; neighbours 4 Sm at 3.22 Å, 4 Lu at 3.22 Å
Volume 102.9 Å³ per formula unit, formation energy -51 kcal/mol
Same arrangement of atoms: Li2EuSn, YbCeCd2, YErZn2, Mg2LaCd

---

### TbLuIn2
Space group Fm-3m (No. 225), 16 atoms in the conventional cell
Cell: a = 7.382 Å
Tb ×4 at 0.5000 0.5000 0.0000; neighbours 8 In at 3.20 Å, 6 Lu at 3.69 Å
Lu ×4 at 0.5000 0.5000 0.5000; neighbours 8 In at 3.20 Å, 6 Tb at 3.69 Å
In ×8 at 0.2500 0.2500 0.2500; neighbours 4 Lu at 3.20 Å, 4 Tb at 3.20 Å
Volume 100.6 Å³ per formula unit, formation energy -50 kcal/mol
Same arrangement of atoms: TcRhSi2, SmEuZn2, ErTmIn2, Mg2LuSc

---

### Lu2TlIn
Space group Fm-3m (No. 225), 16 atoms in the conventional cell
Cell: a = 7.345 Å
Lu ×8 at 0.7500 0.2500 0.7500; neighbours 4 In at 3.18 Å, 4 Tl at 3.18 Å, 6 Lu at 3.67 Å
Tl ×4 at 0.0000 0.0000 0.0000; neighbours 8 Lu at 3.18 Å
In ×4 at 0.0000 0.5000 0.0000; neighbours 8 Lu at 3.18 Å
Volume 99.1 Å³ per formula unit, formation energy -42 kcal/mol
Same arrangement of atoms: Er2CdHg, Yb2AgSb, Sr2AgBi, Ca2MgCd

---

### TmLuIn2
Space group Fm-3m (No. 225), 16 atoms in the conventional cell
Cell: a = 7.330 Å
Tm ×4 at 0.5000 0.5000 0.0000; neighbours 8 In at 3.17 Å, 6 Lu at 3.67 Å
Lu ×4 at 0.5000 0.0000 0.0000; neighbours 8 In at 3.17 Å, 6 Tm at 3.67 Å
In ×8 at 0.7500 0.2500 0.7500; neighbours 4 Lu at 3.17 Å, 4 Tm at 3.17 Å
Volume 98.5 Å³ per formula unit, formation energy -48 kcal/mol
Same arrangement of atoms: PrErIn2, CaAu2Pb, LaYbAg2, NaLi2Sn

---

### Mg3In
Space group P6_3/mmc (No. 194), 8 atoms in the conventional cell
Cell: a = 6.309 Å, c = 5.130 Å
Mg ×6 at 0.1669 0.3337 0.7500; neighbours 4 In at 3.14 Å, 8 Mg at 3.15 Å
In ×2 at 0.6667 0.3333 0.7500; neighbours 12 Mg at 3.14 Å
Volume 88.4 Å³ per formula unit, formation energy -8 kcal/mol
Same arrangement of atoms: Mg3Ga, Fe3Ge, Mg3Bi, Ni3In